Relaxed crystal structures (calculated, ±5 kJ/mol per atom)

### Cs2CdGe3S8
Space group P2_12_12_1 (No. 19), 56 atoms in the conventional cell
Cell: a = 7.391 Å, b = 12.305 Å, c = 17.011 Å
Cs ×4 at 0.7472 0.3715 0.5537; neighbours 9 S at 3.45–3.83 Å
Cs ×4 at 0.2301 0.1920 0.8490; neighbours 10 S at 3.46–4.21 Å
Cd ×4 at 0.5262 0.4998 0.8475; neighbours 4 S at 2.51–2.54 Å
Ge ×4 at 0.4745 0.4709 0.3457; neighbours 4 S at 2.15–2.28 Å
Ge ×4 at 0.2595 0.4431 0.0173; neighbours 4 S at 2.16–2.25 Å
Ge ×4 at 0.2670 0.4488 0.6770; neighbours 4 S at 2.15–2.26 Å
S ×4 at 0.5031 0.3764 0.7297; neighbours 1 Ge at 2.15 Å, 1 Cd at 2.52 Å, 2 Cs at 3.50–3.65 Å
S ×4 at 0.9946 0.9181 0.7611; neighbours 2 Ge at 2.23–2.28 Å, 3 Cs at 3.73–4.08 Å
S ×4 at 0.7363 0.1299 0.6570; neighbours 1 Ge at 2.15 Å, 1 Cd at 2.52 Å, 1 Cs at 3.45 Å
S ×4 at 0.2144 0.1309 0.6506; neighbours 1 Ge at 2.17 Å, 1 Cd at 2.51 Å, 2 Cs at 3.46–3.49 Å
S ×4 at 0.0088 0.1195 0.0310; neighbours 1 Ge at 2.16 Å, 1 Cd at 2.54 Å, 3 Cs at 3.61–3.83 Å
S ×4 at 0.9915 0.9103 0.5517; neighbours 2 Ge at 2.23–2.28 Å, 3 Cs at 3.57–4.21 Å
S ×4 at 0.2320 0.3815 0.5544; neighbours 2 Ge at 2.25 Å, 3 Cs at 3.58–3.81 Å
S ×4 at 0.2131 0.3761 0.1384; neighbours 2 Ge at 2.24 Å, 2 Cs at 3.67–3.92 Å
Volume 386.8 Å³ per formula unit, formation energy -1166 kJ/mol

### BaLaInO4
Space group Pca2_1 (No. 29), 28 atoms in the conventional cell
Cell: a = 13.005 Å, b = 5.925 Å, c = 5.841 Å
Ba ×4 at 0.1459 0.7322 0.4983; neighbours 9 O at 2.52–3.18 Å
La ×4 at 0.6437 0.8043 0.0123; neighbours 6 O at 2.36–2.71 Å
In ×4 at 0.5012 0.7435 0.5031; neighbours 6 O at 2.11–2.32 Å
O ×4 at 0.3360 0.8007 0.5375; neighbours 1 In at 2.19 Å, 1 La at 2.36 Å, 3 Ba at 2.52–3.18 Å
O ×4 at 0.8241 0.7484 0.9193; neighbours 1 In at 2.32 Å, 2 La at 2.43 Å, 2 Ba at 2.91–3.14 Å
O ×4 at 0.0123 0.9753 0.7295; neighbours 2 In at 2.11–2.13 Å, 2 La at 2.60–2.71 Å, 2 Ba at 2.63–3.11 Å
O ×4 at 0.5299 0.5463 0.7999; neighbours 2 In at 2.12 Å, 1 La at 2.46 Å, 2 Ba at 2.79–2.85 Å
Volume 112.5 Å³ per formula unit, formation energy -1928 kJ/mol

### Ti3TlC
Space group Pm-3m (No. 221), 5 atoms in the conventional cell
Cell: a = 4.232 Å
Ti ×3 at 0.0000 0.5000 0.5000; neighbours 2 C at 2.12 Å, 8 Ti at 2.99 Å, 4 Tl at 2.99 Å
Tl ×1 at 0.0000 0.0000 0.0000; neighbours 12 Ti at 2.99 Å
C ×1 at 0.5000 0.5000 0.5000; neighbours 6 Ti at 2.12 Å
Volume 75.8 Å³ per formula unit, formation energy -277 kJ/mol
Same arrangement of atoms: Yb3GaC, Nd3AlC, Lu3AlC, CdNi3N

Relaxed crystal structures (±0.7 kcal/mol per atom)

Na7Ca3HfP5SO24
Space group P1 (No. 1), 123 atoms in the conventional cell
Cell: a = 9.007 Å, b = 9.178 Å, c = 21.700 Å, α = 89.59 °, β = 89.27 °, γ = 60.77 °
Na: neighbours 5 to 8 O at 2.19–3.02 Å
Ca: neighbours 6 to 7 O at 2.21–3.05 Å
Hf: neighbours 6 O at 2.01–2.16 Å
P: neighbours 4 O at 1.50–1.59 Å
S: neighbours 4 O at 1.45–1.50 Å
O: neighbours 0 to 1 P at 1.50–1.59 Å, 0 to 2 Ca at 2.21–3.05 Å, 1 to 3 Na at 2.19–3.02 Å, 0 to 1 S at 1.45–1.50 Å, 0 to 1 Hf at 2.01–2.16 Å
Volume 521.8 Å³ per formula unit, formation energy −2640 kcal/mol

---

Li5CoNi4O10
Space group C2 (No. 5), 40 atoms in the conventional cell
Cell: a = 23.271 Å, b = 2.874 Å, c = 4.919 Å, β = 95.64 °
Li ×4 at 0.9003 0.0087 0.2969; neighbours 6 O at 2.00–2.21 Å
Li ×2 at 0.5000 0.9819 0.5000; neighbours 6 O at 2.02–2.12 Å
Li ×4 at 0.6997 0.0064 0.9021; neighbours 6 O at 2.01–2.20 Å
Co ×2 at 0.0000 0.9767 0.0000; neighbours 6 O at 1.91–1.93 Å
Ni ×4 at 0.5993 0.0052 0.2064; neighbours 6 O at 1.88–2.09 Å
Ni ×4 at 0.6998 0.5051 0.4018; neighbours 6 O at 1.88–2.09 Å
O ×4 at 0.8497 0.5531 0.4695; neighbours 3 Ni at 1.89–2.09 Å, 3 Li at 2.00–2.18 Å
O ×4 at 0.9501 0.9575 0.6690; neighbours 2 Ni at 1.88–2.08 Å, 1 Co at 1.91 Å, 3 Li at 2.02–2.12 Å
O ×4 at 0.5470 0.9739 0.8831; neighbours 1 Ni at 1.91 Å, 2 Co at 1.92 Å, 3 Li at 2.07–2.21 Å
O ×4 at 0.6488 0.5543 0.0771; neighbours 3 Ni at 1.88–2.09 Å, 3 Li at 2.01–2.20 Å
O ×4 at 0.7494 0.9565 0.2744; neighbours 3 Ni at 1.88–2.09 Å, 3 Li at 2.01–2.20 Å
Volume 163.7 Å³ per formula unit, formation energy −736 kcal/mol